# Crystal structures (calculated, from a machine-learned potential, ±5 kJ/mol per atom)

RbY2Cl7
Space group Pnma (No. 62), 40 atoms in the conventional cell
Cell: a = 12.661 Å, b = 6.891 Å, c = 12.557 Å
Rb ×4 at 0.5446 0.7500 0.8068; neighbours 12 Cl at 3.40–3.99 Å
Y ×4 at 0.7348 0.7500 0.4615; neighbours 7 Cl at 2.68–2.77 Å
Y ×4 at 0.7498 0.7500 0.1591; neighbours 7 Cl at 2.67–2.70 Å
Cl ×8 at 0.6723 0.5048 0.3080; neighbours 2 Y at 2.68–2.70 Å, 2 Rb at 3.56–3.99 Å
Cl ×8 at 0.6151 0.5103 0.5807; neighbours 2 Y at 2.67–2.70 Å, 1 Rb at 3.40 Å
Cl ×8 at 0.6288 0.5101 0.0406; neighbours 2 Y at 2.68–2.70 Å, 2 Rb at 3.42–3.53 Å
Cl ×4 at 0.8977 0.7500 0.3143; neighbours 2 Y at 2.70–2.77 Å, 2 Rb at 3.52 Å
Volume 273.9 Å³ per formula unit, formation energy -2539 kJ/mol

---

Mg6CoBO8
Space group Cm (No. 8), 32 atoms in the conventional cell
Cell: a = 5.895 Å, b = 5.937 Å, c = 8.590 Å, β = 92.27 °
Mg ×2 at 0.5024 0.5000 0.4990; neighbours 6 O at 2.06–2.10 Å
Mg ×2 at 0.0015 0.5000 0.5124; neighbours 6 O at 1.94–2.58 Å
Mg ×4 at 0.2365 0.2587 0.2478; neighbours 6 O at 2.04–2.18 Å
Mg ×4 at 0.7655 0.7486 0.7598; neighbours 6 O at 2.09–2.36 Å
Co ×2 at 0.4880 0.5000 0.9971; neighbours 6 O at 2.07–2.23 Å
B ×2 at 0.8809 0.5000 0.0569; neighbours 3 O at 1.36–1.45 Å
O ×2 at 0.4912 0.5000 0.2544; neighbours 5 Mg at 2.07–2.11 Å, 1 Co at 2.21 Å
O ×2 at 0.5143 0.5000 0.7390; neighbours 5 Mg at 2.06–2.11 Å, 1 Co at 2.23 Å
O ×2 at 0.9876 0.5000 0.2115; neighbours 1 B at 1.45 Å, 5 Mg at 2.07–2.58 Å
O ×2 at 0.0182 0.5000 0.7385; neighbours 5 Mg at 1.94–2.11 Å
O ×4 at 0.8052 0.7026 0.0032; neighbours 1 B at 1.36 Å, 2 Co at 2.07–2.22 Å, 2 Mg at 2.11–2.18 Å
O ×4 at 0.2508 0.2509 0.4849; neighbours 6 Mg at 2.04–2.36 Å
Volume 150.2 Å³ per formula unit, formation energy -4115 kJ/mol

---

SrH3AsO5
Space group Pbca (No. 61), 80 atoms in the conventional cell
Cell: a = 7.411 Å, b = 8.418 Å, c = 14.162 Å
Sr ×8 at 0.6357 0.6785 0.5824; neighbours 9 O at 2.53–3.32 Å
As ×8 at 0.1435 0.5524 0.6129; neighbours 4 O at 1.66–1.75 Å
H ×8 at 0.2725 0.7504 0.6955; neighbours 1 O at 0.99 Å
H ×8 at 0.9453 0.6653 0.1219; neighbours 1 O at 0.98 Å
H ×8 at 0.8960 0.6011 0.2216; neighbours 1 O at 0.98 Å
O ×8 at 0.1961 0.6597 0.7153; neighbours 1 H at 0.99 Å, 1 As at 1.75 Å, 1 Sr at 2.90 Å
O ×8 at 0.0736 0.3799 0.6577; neighbours 1 As at 1.67 Å, 1 Sr at 2.53 Å
O ×8 at 0.3290 0.5408 0.5471; neighbours 1 As at 1.66 Å, 3 Sr at 2.60–3.32 Å
O ×8 at 0.9862 0.6586 0.5564; neighbours 1 As at 1.67 Å, 2 Sr at 2.63 Å
O ×8 at 0.8594 0.5974 0.1551; neighbours 2 H at 0.98 Å, 2 Sr at 2.54–2.71 Å
Volume 110.4 Å³ per formula unit, formation energy -1777 kJ/mol

---

MgSn
Space group P-3m1 (No. 164), 4 atoms in the conventional cell
Cell: a = 3.289 Å, c = 10.369 Å
Mg ×2 at 0.6667 0.3333 0.8787; neighbours 3 Sn at 3.15 Å, 9 Mg at 3.15–3.29 Å
Sn ×2 at 0.3333 0.6667 0.6362; neighbours 3 Mg at 3.15 Å, 9 Sn at 3.29–3.40 Å
Volume 48.6 Å³ per formula unit, formation energy 1 kJ/mol

---

Gd2S3
Space group Pnma (No. 62), 20 atoms in the conventional cell
Cell: a = 7.290 Å, b = 3.909 Å, c = 15.168 Å
Gd ×4 at 0.1386 0.7500 0.2043; neighbours 8 S at 2.74–3.06 Å
Gd ×4 at 0.2662 0.7500 0.9569; neighbours 7 S at 2.74–2.90 Å
S ×4 at 0.1240 0.2500 0.0673; neighbours 5 Gd at 2.78–2.87 Å
S ×4 at 0.6508 0.7500 0.7189; neighbours 5 Gd at 2.74–2.88 Å
S ×4 at 0.0074 0.7500 0.3914; neighbours 5 Gd at 2.74–3.06 Å
Volume 108.1 Å³ per formula unit, formation energy -1154 kJ/mol

---

TbPtP
Space group P-6m2 (No. 187), 3 atoms in the conventional cell
Cell: a = 4.105 Å, c = 3.840 Å
Tb ×1 at 0.3333 0.6667 0.0000; neighbours 6 P at 3.05 Å, 6 Pt at 3.05 Å, 8 Tb at 3.84–4.11 Å
P ×1 at 0.0000 0.0000 0.5000; neighbours 3 Pt at 2.37 Å, 6 Tb at 3.05 Å
Pt ×1 at 0.6667 0.3333 0.5000; neighbours 3 P at 2.37 Å, 6 Tb at 3.05 Å
Volume 56.0 Å³ per formula unit, formation energy -411 kJ/mol